Crystal structures (computed, ±0.05 eV/atom)

### BaH6C4O10
Space group C2/c (No. 15), 84 atoms in the conventional cell
Cell: a = 14.319 Å, b = 5.403 Å, c = 12.349 Å, β = 116.59 °
Ba ×4 at 0.0000 0.8400 0.7500; neighbours 12 O at 2.78–3.23 Å
H ×8 at 0.3943 0.5943 0.4554; neighbours 1 O at 1.04 Å
H ×8 at 0.8138 0.2726 0.6904; neighbours 1 O at 0.97 Å
H ×8 at 0.7729 0.0932 0.7559; neighbours 1 O at 0.97 Å
C ×8 at 0.7338 0.6639 0.5389; neighbours 2 O at 1.24–1.26 Å, 1 C at 1.55 Å
C ×8 at 0.9758 0.3909 0.5184; neighbours 2 O at 1.21–1.30 Å, 1 C at 1.54 Å
O ×8 at 0.9859 0.3681 0.6208; neighbours 1 C at 1.21 Å, 2 Ba at 2.97–3.23 Å
O ×8 at 0.8024 0.5886 0.6375; neighbours 1 C at 1.24 Å, 1 Ba at 2.87 Å
O ×8 at 0.8626 0.8850 0.5057; neighbours 1 C at 1.26 Å, 1 Ba at 2.78 Å
O ×8 at 0.8169 0.1009 0.7151; neighbours 2 H at 0.97 Å, 1 Ba at 2.83 Å
O ×8 at 0.4247 0.7422 0.4277; neighbours 1 H at 1.04 Å, 1 C at 1.30 Å, 1 Ba at 2.88 Å
Volume 213.6 Å³ per formula unit, formation energy -1.441 eV/atom

### BaH2C2O6
Space group P1 (No. 1), 11 atoms in the conventional cell
Cell: a = 4.201 Å, b = 4.255 Å, c = 11.174 Å, α = 79.48 °, β = 87.17 °, γ = 63.78 °
Ba ×1 at 0.1510 0.9060 0.9963; neighbours 10 O at 2.61–2.92 Å
H ×1 at 0.7648 0.4739 0.2066; neighbours 1 O at 0.97 Å
H ×1 at 0.4728 0.4343 0.7834; neighbours 1 O at 0.97 Å
C ×1 at 0.6962 0.7864 0.3555; neighbours 1 O at 1.13 Å
C ×1 at 0.1825 0.9434 0.6506; neighbours 1 O at 1.13 Å
O ×1 at 0.6823 0.9901 0.4100; neighbours 1 C at 1.13 Å
O ×1 at 0.0271 0.2391 0.6176; neighbours 1 C at 1.13 Å
O ×1 at 0.2292 0.3143 0.1377; neighbours 1 O at 1.49 Å, 2 Ba at 2.61–2.68 Å
O ×1 at 0.6530 0.9301 0.8523; neighbours 1 O at 1.49 Å, 2 Ba at 2.62–2.66 Å
O ×1 at 0.8354 0.4624 0.1233; neighbours 1 H at 0.97 Å, 1 O at 1.49 Å, 3 Ba at 2.77–2.91 Å
O ×1 at 0.5055 0.3101 0.8668; neighbours 1 H at 0.97 Å, 1 O at 1.49 Å, 3 Ba at 2.79–2.92 Å
Volume 176.1 Å³ per formula unit, formation energy -0.978 eV/atom

### Ba2H14C4O15
Space group C2/c (No. 15), 140 atoms in the conventional cell
Cell: a = 13.353 Å, b = 7.571 Å, c = 14.868 Å, β = 113.42 °
Ba ×8 at 0.1797 0.4420 0.2792; neighbours 10 O at 2.79–2.92 Å
H ×8 at 0.2606 0.0816 0.4277; neighbours 1 O at 0.98 Å
H ×8 at 0.3590 0.1768 0.4208; neighbours 1 O at 0.97 Å
H ×8 at 0.9759 0.4073 0.0860; neighbours 1 O at 0.98 Å
H ×8 at 0.9710 0.6081 0.0938; neighbours 1 O at 0.97 Å
H ×8 at 0.1209 0.8598 0.2980; neighbours 1 O at 0.98 Å
H ×8 at 0.0629 0.8431 0.1859; neighbours 1 O at 0.98 Å
H ×8 at 0.0183 0.1199 0.3056; neighbours 1 O at 0.97 Å
C ×8 at 0.8703 0.0737 0.5212; neighbours 2 O at 1.25 Å, 1 C at 1.56 Å
C ×8 at 0.4110 0.6799 0.4526; neighbours 2 O at 1.25 Å, 1 C at 1.56 Å
O ×8 at 0.2818 0.4940 0.4819; neighbours 1 C at 1.25 Å, 1 Ba at 2.80 Å
O ×8 at 0.9288 0.0796 0.6117; neighbours 1 C at 1.26 Å
O ×8 at 0.3515 0.6793 0.3633; neighbours 1 C at 1.25 Å, 2 Ba at 2.79–2.81 Å
O ×8 at 0.9999 0.2613 0.4932; neighbours 1 C at 1.26 Å
O ×8 at 0.2887 0.1264 0.3802; neighbours 2 H at 0.97 Å, 2 Ba at 2.89–2.92 Å
O ×8 at 0.9712 0.5013 0.1298; neighbours 2 H at 0.97 Å, 2 Ba at 2.82–2.87 Å
O ×8 at 0.1303 0.8110 0.2411; neighbours 2 H at 0.98 Å, 2 Ba at 2.85–2.87 Å
O ×4 at 0.0000 0.1993 0.2500; neighbours 2 H at 0.97 Å, 2 Ba at 2.92 Å
Volume 344.8 Å³ per formula unit, formation energy -1.495 eV/atom

---

Crystal structure (±0.05 eV per atom)

### BaH2C2O5
Space group C2/m (No. 12), 40 atoms in the conventional cell
Cell: a = 10.070 Å, b = 7.904 Å, c = 6.846 Å, β = 122.64 °
Ba ×4 at 0.7826 0.0000 0.6826; neighbours 10 O at 2.74–2.92 Å
H ×8 at 0.5442 0.8976 0.8287; neighbours 1 O at 0.97 Å
C ×8 at 0.1390 0.0989 0.7622; neighbours 2 O at 1.25 Å, 1 C at 1.56 Å
O ×8 at 0.5872 0.6670 0.8741; neighbours 1 C at 1.26 Å, 2 Ba at 2.90–2.92 Å
O ×8 at 0.1872 0.1709 0.6493; neighbours 1 C at 1.25 Å, 2 Ba at 2.74–2.80 Å
O ×4 at 0.5250 0.0000 0.7380; neighbours 2 H at 0.97 Å, 2 Ba at 2.82–2.88 Å
Volume 114.7 Å³ per formula unit, formation energy -17.79 eV per formula unit